Relaxed crystal structures (calculated, ±0.05 eV per atom)

LaSi5
Space group C2/m (No. 12), 24 atoms in the conventional cell
Cell: a = 15.175 Å, b = 3.946 Å, c = 8.376 Å, β = 108.35 °
La ×4; neighbours 15 Si at 3.09–3.72 Å, 4 La at 3.95–4.98 Å
Si ×4; neighbours 3 Si at 2.33–2.40 Å, 3 La at 3.09–3.29 Å
Si ×4; neighbours 3 Si at 2.38–2.48 Å, 4 La at 3.16–3.18 Å
Si ×4; neighbours 3 Si at 2.33–2.36 Å, 4 La at 3.10–3.65 Å
Si ×4; neighbours 4 Si at 2.33–2.37 Å, 2 La at 3.39–3.47 Å
Si ×4; neighbours 3 Si at 2.37–2.48 Å, 2 La at 3.12–3.72 Å
Volume 119.0 Å³ per formula unit, formation energy -0.88 eV per formula unit

---

LaY9Si8
Space group P2_1 (No. 4), 36 atoms in the conventional cell
Cell: a = 7.714 Å, b = 7.404 Å, c = 14.595 Å, β = 90.32 °
La ×2; neighbours 7 Si at 3.07–3.54 Å, 11 Y at 3.55–4.54 Å
Y ×2; neighbours 6 Si at 2.86–3.01 Å, 9 Y at 3.39–4.09 Å, 1 La at 3.69 Å
Y ×2; neighbours 6 Si at 2.83–3.01 Å, 9 Y at 3.41–4.06 Å, 1 La at 3.76 Å
Y ×2; neighbours 6 Si at 2.86–3.02 Å, 8 Y at 3.41–3.88 Å, 2 La at 4.05 Å
Y ×2; neighbours 6 Si at 2.87–3.02 Å, 9 Y at 3.40–4.06 Å, 1 La at 3.85 Å
Y ×2; neighbours 6 Si at 2.89–3.30 Å, 8 Y at 3.39–3.52 Å
Y ×2; neighbours 6 Si at 2.91–3.26 Å, 6 Y at 3.41–3.52 Å, 2 La at 3.55–3.58 Å
Y ×2; neighbours 7 Si at 3.01–3.58 Å, 11 Y at 3.49–4.41 Å
Y ×2; neighbours 7 Si at 3.02–3.66 Å, 10 Y at 3.48–4.41 Å, 1 La at 3.94 Å
Y ×2; neighbours 7 Si at 3.05–3.68 Å, 8 Y at 3.52–4.06 Å, 3 La at 3.83–4.54 Å
Si ×2; neighbours 1 Si at 2.55 Å, 8 Y at 2.89–3.30 Å
Si ×2; neighbours 1 Si at 2.54 Å, 7 Y at 2.90–3.26 Å, 1 La at 3.23 Å
Si ×2; neighbours 1 Si at 2.50 Å, 7 Y at 2.87–3.13 Å, 1 La at 3.54 Å
Si ×2; neighbours 1 Si at 2.54 Å, 7 Y at 2.83–3.58 Å, 1 La at 3.15 Å
Si ×2; neighbours 1 Si at 2.50 Å, 7 Y at 2.87–3.66 Å, 1 La at 3.07 Å
Si ×2; neighbours 1 Si at 2.54 Å, 7 Y at 2.86–3.68 Å, 1 La at 3.19 Å
Si ×2; neighbours 1 Si at 2.55 Å, 8 Y at 2.91–3.13 Å
Si ×2; neighbours 1 Si at 2.54 Å, 6 Y at 2.93–3.13 Å, 2 La at 3.15–3.19 Å
Volume 416.8 Å³ per formula unit, formation energy -15.14 eV per formula unit

---

La14Zn45Si
Space group Pm (No. 6), 60 atoms in the conventional cell
Cell: a = 15.618 Å, b = 4.484 Å, c = 17.235 Å, β = 90.01 °
La ×1; neighbours 17 Zn at 3.11–3.48 Å, 2 La at 4.48 Å
La ×1; neighbours 17 Zn at 3.13–3.49 Å, 2 La at 4.48 Å
La ×1; neighbours 17 Zn at 3.12–3.51 Å, 2 La at 4.48 Å
La ×1; neighbours 17 Zn at 3.12–3.51 Å, 2 La at 4.48 Å
La ×1; neighbours 15 Zn at 3.11–3.63 Å, 5 La at 4.08–4.48 Å
La ×1; neighbours 15 Zn at 3.11–3.64 Å, 5 La at 4.07–4.48 Å
La ×1; neighbours 13 Zn at 3.08–3.65 Å, 2 Si at 3.20 Å, 5 La at 3.96–4.48 Å
La ×1; neighbours 15 Zn at 3.11–3.65 Å, 5 La at 4.07–4.51 Å
La ×1; neighbours 12 Zn at 3.11–3.58 Å, 2 Si at 3.24 Å, 6 La at 3.97–4.51 Å
La ×1; neighbours 14 Zn at 3.15–3.54 Å, 6 La at 4.11–4.48 Å
La ×1; neighbours 12 Zn at 3.17–3.40 Å, 2 Si at 3.25 Å, 5 La at 3.96–4.48 Å
La ×1; neighbours 14 Zn at 3.16–3.38 Å, 5 La at 4.07–4.48 Å
La ×1; neighbours 14 Zn at 3.15–3.38 Å, 5 La at 4.08–4.48 Å
La ×1; neighbours 14 Zn at 3.17–3.40 Å, 5 La at 4.08–4.48 Å
Zn ×1; neighbours 5 Zn at 2.53–2.86 Å, 5 La at 3.17–3.39 Å
Zn ×1; neighbours 5 Zn at 2.55–2.89 Å, 5 La at 3.16–3.37 Å
Zn ×1; neighbours 5 Zn at 2.53–2.90 Å, 5 La at 3.15–3.39 Å
Zn ×1; neighbours 5 Zn at 2.55–2.90 Å, 5 La at 3.17–3.35 Å
Zn ×1; neighbours 6 Zn at 2.55–2.96 Å, 4 La at 3.15–3.27 Å
Zn ×1; neighbours 6 Zn at 2.56–2.98 Å, 4 La at 3.15–3.24 Å
Zn ×1; neighbours 6 Zn at 2.55–2.97 Å, 4 La at 3.11–3.25 Å
Zn ×1; neighbours 6 Zn at 2.55–2.95 Å, 4 La at 3.14–3.25 Å
Zn ×1; neighbours 5 Zn at 2.53–2.86 Å, 5 La at 3.20–3.46 Å
Zn ×1; neighbours 5 Zn at 2.55–2.86 Å, 5 La at 3.18–3.45 Å
Zn ×1; neighbours 5 Zn at 2.53–2.86 Å, 5 La at 3.17–3.53 Å
Zn ×1; neighbours 5 Zn at 2.55–2.86 Å, 5 La at 3.18–3.47 Å
Zn ×1; neighbours 6 Zn at 2.60–2.89 Å, 4 La at 3.11–3.38 Å
Zn ×1; neighbours 6 Zn at 2.59–2.89 Å, 4 La at 3.13–3.38 Å
Zn ×1; neighbours 6 Zn at 2.59–2.90 Å, 4 La at 3.12–3.36 Å
Zn ×1; neighbours 6 Zn at 2.59–2.89 Å, 4 La at 3.13–3.40 Å
Zn ×1; neighbours 1 Si at 2.55 Å, 4 Zn at 2.60–2.86 Å, 5 La at 3.18–3.36 Å
Zn ×1; neighbours 5 Zn at 2.59–2.89 Å, 5 La at 3.20–3.40 Å
Zn ×1; neighbours 5 Zn at 2.58–2.90 Å, 5 La at 3.20–3.39 Å
Zn ×1; neighbours 5 Zn at 2.59–2.90 Å, 5 La at 3.21–3.40 Å
Zn ×1; neighbours 6 Zn at 2.55–2.97 Å, 4 La at 3.11–3.25 Å
Zn ×1; neighbours 6 Zn at 2.56–2.97 Å, 4 La at 3.11–3.23 Å
Zn ×1; neighbours 6 Zn at 2.55–2.96 Å, 4 La at 3.08–3.23 Å
Zn ×1; neighbours 6 Zn at 2.55–3.01 Å, 4 La at 3.11–3.22 Å
Zn ×1; neighbours 7 Zn at 2.55–2.97 Å, 5 La at 3.27–3.54 Å
Zn ×1; neighbours 7 Zn at 2.55–2.98 Å, 5 La at 3.28–3.52 Å
Zn ×1; neighbours 1 Si at 2.53 Å, 6 Zn at 2.63–2.97 Å, 5 La at 3.25–3.44 Å
Zn ×1; neighbours 7 Zn at 2.52–3.01 Å, 5 La at 3.27–3.58 Å
Zn ×1; neighbours 8 Zn at 2.65–2.90 Å, 4 La at 3.20–3.63 Å
Zn ×1; neighbours 8 Zn at 2.64–2.89 Å, 4 La at 3.21–3.64 Å
Zn ×1; neighbours 8 Zn at 2.61–2.89 Å, 4 La at 3.20–3.65 Å
Zn ×1; neighbours 8 Zn at 2.63–2.89 Å, 4 La at 3.20–3.65 Å
Zn ×1; neighbours 1 Si at 2.54 Å, 4 Zn at 2.57–2.86 Å, 5 La at 3.17–3.35 Å
Zn ×1; neighbours 5 Zn at 2.54–2.86 Å, 5 La at 3.19–3.40 Å
Zn ×1; neighbours 5 Zn at 2.56–2.86 Å, 5 La at 3.19–3.38 Å
Zn ×1; neighbours 5 Zn at 2.56–2.86 Å, 5 La at 3.19–3.39 Å
Zn ×1; neighbours 6 Zn at 2.59–2.88 Å, 4 La at 3.12–3.40 Å
Zn ×1; neighbours 6 Zn at 2.59–2.88 Å, 4 La at 3.14–3.37 Å
Zn ×1; neighbours 6 Zn at 2.58–2.85 Å, 4 La at 3.15–3.38 Å
Zn ×1; neighbours 6 Zn at 2.58–2.88 Å, 4 La at 3.15–3.37 Å
Zn ×1; neighbours 8 Zn at 2.68–2.87 Å, 4 La at 3.48 Å
Zn ×1; neighbours 8 Zn at 2.68–2.84 Å, 4 La at 3.51 Å
Zn ×1; neighbours 3 Zn at 2.52–2.60 Å, 6 La at 3.28–3.41 Å
Zn ×1; neighbours 3 Zn at 2.55–2.58 Å, 6 La at 3.28–3.33 Å
Zn ×1; neighbours 3 Zn at 2.55–2.59 Å, 6 La at 3.28–3.34 Å
Si ×1; neighbours 3 Zn at 2.53 Å, 6 La at 3.20–3.25 Å
Volume 1206.9 Å³ per formula unit, formation energy -21.14 eV per formula unit

---

LaSm3
Space group P6_3/mmc (No. 194), 8 atoms in the conventional cell
Cell: a = 7.316 Å, c = 5.847 Å
La ×2; neighbours 12 Sm at 3.62–3.66 Å, 6 La at 5.14 Å
Sm ×6; neighbours 8 Sm at 3.59–3.70 Å, 4 La at 3.62–3.66 Å
Volume 135.5 Å³ per formula unit, formation energy 0.13 eV per formula unit
Same arrangement of atoms: NdHo3, LaPm3, PuHf3

---

LaSmTl2
Space group Fm-3m (No. 225), 16 atoms in the conventional cell
Cell: a = 7.747 Å
La ×4; neighbours 8 Tl at 3.35 Å, 6 Sm at 3.87 Å
Sm ×4; neighbours 8 Tl at 3.35 Å, 6 La at 3.87 Å
Tl ×8; neighbours 4 Sm at 3.35 Å, 4 La at 3.35 Å
Volume 116.2 Å³ per formula unit, formation energy -2.23 eV per formula unit
Same arrangement of atoms: YScZn2, DyYCu2, HoLuZn2, SmTmTl2

---

LaSmZn2
Space group Fm-3m (No. 225), 16 atoms in the conventional cell
Cell: a = 7.364 Å
La ×4; neighbours 8 Zn at 3.19 Å, 6 Sm at 3.68 Å
Sm ×4; neighbours 8 Zn at 3.19 Å, 6 La at 3.68 Å
Zn ×8; neighbours 4 La at 3.19 Å, 4 Sm at 3.19 Å
Volume 99.8 Å³ per formula unit, formation energy -1.25 eV per formula unit
Same arrangement of atoms: CsRbK2, YbEuPd2, SrCaHg2, SrAcGa2

---

La5Sn4
Space group Pnma (No. 62), 36 atoms in the conventional cell
Cell: a = 8.391 Å, b = 16.185 Å, c = 8.568 Å
La ×8; neighbours 7 Sn at 3.30–3.77 Å, 11 La at 3.90–4.94 Å
La ×8; neighbours 6 Sn at 3.16–3.37 Å, 10 La at 3.74–4.73 Å
La ×4; neighbours 6 Sn at 3.25–3.50 Å, 8 La at 3.74–3.99 Å
Sn ×8; neighbours 8 La at 3.16–3.77 Å
Sn ×4; neighbours 1 Sn at 2.98 Å, 8 La at 3.26–3.55 Å
Sn ×4; neighbours 1 Sn at 2.98 Å, 8 La at 3.25–3.54 Å
Volume 290.9 Å³ per formula unit, formation energy -8.21 eV per formula unit

---

La2Sn3
Space group P-1 (No. 2), 20 atoms in the conventional cell
Cell: a = 6.480 Å, b = 8.624 Å, c = 11.243 Å, α = 107.30 °, β = 96.97 °, γ = 99.86 °
La ×2; neighbours 9 Sn at 3.25–3.85 Å, 8 La at 4.01–4.94 Å
La ×2; neighbours 10 Sn at 3.27–3.76 Å, 9 La at 4.18–4.82 Å
La ×2; neighbours 9 Sn at 3.23–3.59 Å, 8 La at 3.75–4.94 Å
La ×2; neighbours 8 Sn at 3.17–3.63 Å, 9 La at 4.01–5.03 Å
Sn ×2; neighbours 3 Sn at 3.03–3.35 Å, 7 La at 3.37–3.59 Å
Sn ×2; neighbours 2 Sn at 2.93–3.08 Å, 7 La at 3.32–3.85 Å
Sn ×2; neighbours 2 Sn at 2.98 Å, 6 La at 3.23–3.76 Å
Sn ×2; neighbours 2 Sn at 2.89–2.92 Å, 5 La at 3.20–3.36 Å
Sn ×2; neighbours 2 Sn at 2.89–2.92 Å, 5 La at 3.17–3.33 Å
Sn ×2; neighbours 3 Sn at 2.93–3.03 Å, 6 La at 3.28–3.57 Å
Volume 145.3 Å³ per formula unit, formation energy -4.35 eV per formula unit

Relaxed crystal structures (±0.05 eV/atom)

La11Sn10
Space group I4/mmm (No. 139), 84 atoms in the conventional cell
Cell: a = 12.077 Å, c = 18.091 Å
La ×4 at 0.0000 0.0000 0.6616; neighbours 9 Sn at 3.59–4.17 Å, 8 La at 4.03–4.06 Å
La ×8 at 0.6810 0.6810 0.5000; neighbours 7 Sn at 3.12–3.76 Å, 10 La at 4.16–4.37 Å
La ×16 at 0.2518 0.0000 0.8104; neighbours 7 Sn at 3.19–3.70 Å, 10 La at 3.85–4.77 Å
La ×16 at 0.3216 0.0000 0.6026; neighbours 7 Sn at 3.20–3.43 Å, 8 La at 3.71–4.31 Å
Sn ×4 at 0.0000 0.0000 0.8922; neighbours 9 La at 3.38–4.17 Å
Sn ×4 at 0.5000 0.0000 0.7500; neighbours 8 La at 3.19–3.43 Å
Sn ×8 at 0.3780 0.3780 0.0000; neighbours 2 Sn at 2.95 Å, 7 La at 3.36–3.59 Å
Sn ×8 at 0.0000 0.3657 0.0000; neighbours 8 La at 3.12–3.70 Å, 1 Sn at 3.24 Å
Sn ×16 at 0.2098 0.2098 0.6804; neighbours 1 Sn at 2.87 Å, 8 La at 3.20–3.76 Å
Volume 659.6 Å³ per formula unit, formation energy -0.918 eV/atom

---

La3Sn
Space group Pm-3m (No. 221), 4 atoms in the conventional cell
Cell: a = 5.002 Å
La ×3 at 0.5000 0.5000 0.0000; neighbours 14 La at 3.54–5.00 Å, 4 Sn at 3.54 Å
Sn ×1 at 0.0000 0.0000 0.0000; neighbours 12 La at 3.54 Å
Volume 125.1 Å³ per formula unit, formation energy -0.540 eV/atom

---

La3Sn5
Space group Cmcm (No. 63), 32 atoms in the conventional cell
Cell: a = 10.327 Å, b = 8.246 Å, c = 10.606 Å
La ×4 at 0.5000 0.3630 0.2500; neighbours 9 Sn at 3.19–3.61 Å, 8 La at 4.22–4.51 Å
La ×8 at 0.2015 0.5000 0.0000; neighbours 10 Sn at 3.33–3.54 Å, 7 La at 4.16–4.51 Å
Sn ×4 at 0.5000 0.9724 0.2500; neighbours 4 Sn at 3.01–3.22 Å, 5 La at 3.22–3.38 Å
Sn ×8 at 0.5000 0.6804 0.4509; neighbours 4 Sn at 3.04–3.22 Å, 6 La at 3.19–3.46 Å
Sn ×8 at 0.7078 0.7157 0.2500; neighbours 3 Sn at 3.01–3.04 Å, 6 La at 3.25–3.61 Å
Volume 225.8 Å³ per formula unit, formation energy -0.850 eV/atom

---

LaSn3
Space group Pm-3m (No. 221), 4 atoms in the conventional cell
Cell: a = 4.742 Å
La ×1 at 0.5000 0.5000 0.5000; neighbours 12 Sn at 3.35 Å, 6 La at 4.74 Å
Sn ×3 at 0.0000 0.5000 0.0000; neighbours 4 La at 3.35 Å, 8 Sn at 3.35 Å
Volume 106.6 Å³ per formula unit, formation energy -0.638 eV/atom

---

La5Sn3
Space group I4/mcm (No. 140), 32 atoms in the conventional cell
Cell: a = 12.737 Å, c = 6.259 Å
La ×4 at 0.5000 0.0000 0.2500; neighbours 10 La at 3.13–4.07 Å, 4 Sn at 3.28 Å
La ×16 at 0.5847 0.2823 0.5000; neighbours 6 Sn at 3.33–3.62 Å, 9 La at 3.56–4.21 Å
Sn ×4 at 0.0000 0.0000 0.7500; neighbours 2 Sn at 3.13 Å, 8 La at 3.36 Å
Sn ×8 at 0.6603 0.8397 0.5000; neighbours 10 La at 3.28–3.62 Å
Volume 253.9 Å³ per formula unit, formation energy -0.820 eV/atom

---

LaZnSn
Space group P6_3/mmc (No. 194), 12 atoms in the conventional cell
Cell: a = 4.561 Å, c = 16.954 Å
La ×2 at 0.0000 0.0000 0.7500; neighbours 6 Zn at 3.10 Å, 6 Sn at 3.47 Å, 8 La at 4.24–4.56 Å
La ×2 at 0.0000 0.0000 0.5000; neighbours 6 Sn at 3.30 Å, 6 Zn at 3.70 Å, 8 La at 4.24–4.56 Å
Zn ×4 at 0.6667 0.3333 0.8468; neighbours 3 Sn at 2.70 Å, 6 La at 3.10–3.70 Å
Sn ×4 at 0.6667 0.3333 0.1171; neighbours 3 Zn at 2.70 Å, 6 La at 3.30–3.47 Å
Volume 76.4 Å³ per formula unit, formation energy -0.782 eV/atom